## Crystal structures (calculated, from a machine-learned potential, ±5 kJ/mol per atom)

### Co2NiMn3P6O24
Space group R3 (No. 146), 108 atoms in the conventional cell
Cell: a = 8.351 Å, c = 20.196 Å
Mn ×3 at 0.6667 0.3333 0.9763; neighbours 6 O at 1.81–1.90 Å
Mn ×3 at 0.6667 0.3333 0.1926; neighbours 6 O at 1.85–1.91 Å
Mn ×3 at 0.6667 0.3333 0.6916; neighbours 6 O at 1.84–1.93 Å
Co ×3 at 0.6667 0.3333 0.3348; neighbours 6 O at 2.08–2.12 Å
Co ×3 at 0.6667 0.3333 0.8353; neighbours 6 O at 2.13–2.15 Å
Ni ×3 at 0.6667 0.3333 0.4728; neighbours 6 O at 1.95–2.06 Å
P ×9 at 0.0422 0.3742 0.9157; neighbours 4 O at 1.47–1.57 Å
P ×9 at 0.9963 0.7106 0.7494; neighbours 4 O at 1.51–1.56 Å
O ×9 at 0.8604 0.3408 0.6454; neighbours 1 P at 1.53 Å, 1 Mn at 1.84 Å
O ×9 at 0.0302 0.1824 0.9231; neighbours 1 P at 1.56 Å, 1 Mn at 1.91 Å, 1 Co at 2.12 Å
O ×9 at 0.1214 0.4708 0.8528; neighbours 1 P at 1.47 Å, 1 Ni at 1.95 Å
O ×9 at 0.8359 0.3282 0.9146; neighbours 1 P at 1.57 Å, 1 Mn at 1.90 Å, 1 Co at 2.15 Å
O ×9 at 0.9920 0.8044 0.8137; neighbours 1 P at 1.53 Å, 1 Mn at 1.85 Å
O ×9 at 0.1718 0.7046 0.7379; neighbours 1 P at 1.51 Å, 1 Ni at 2.06 Å, 1 Co at 2.08 Å
O ×9 at 0.8280 0.5106 0.7568; neighbours 1 P at 1.56 Å, 1 Mn at 1.93 Å, 1 Co at 2.13 Å
O ×9 at 0.8682 0.4963 0.0228; neighbours 1 P at 1.52 Å, 1 Mn at 1.81 Å
Volume 406.5 Å³ per formula unit, formation energy -7323 kJ/mol
Same arrangement of atoms: Fe2Ti3P6TeO24, Li2TiSn3P6O24, Cu2Ti3VP6O24, Cu2Ti3SnP6O24

### CaHg3
Space group Cmcm (No. 63), 16 atoms in the conventional cell
Cell: a = 6.538 Å, b = 11.462 Å, c = 4.992 Å
Ca ×4 at 0.0000 0.3292 0.2500; neighbours 12 Hg at 3.17–3.32 Å
Hg ×8 at 0.7530 0.0799 0.2500; neighbours 6 Hg at 3.10–3.23 Å, 4 Ca at 3.17–3.32 Å
Hg ×4 at 0.5000 0.3408 0.2500; neighbours 6 Hg at 3.11–3.18 Å, 4 Ca at 3.17–3.27 Å
Volume 93.5 Å³ per formula unit, formation energy -176 kJ/mol

### Tl4PbSe3
Space group I4cm (No. 108), 32 atoms in the conventional cell
Cell: a = 8.385 Å, c = 12.618 Å
Tl ×8 at 0.6478 0.1478 0.3428; neighbours 5 Se at 3.00–3.35 Å
Tl ×8 at 0.8504 0.3504 0.1548; neighbours 5 Se at 2.95–3.48 Å
Pb ×4 at 0.0000 0.0000 0.4890; neighbours 6 Se at 2.83–3.48 Å
Se ×4 at 0.0000 0.0000 0.2650; neighbours 2 Pb at 2.83–3.48 Å, 8 Tl at 3.35–3.48 Å
Se ×8 at 0.3369 0.8369 0.0008; neighbours 6 Tl at 2.95–3.28 Å, 2 Pb at 3.14 Å
Volume 221.8 Å³ per formula unit, formation energy -280 kJ/mol

### Cs3Cr2Br9
Space group P6_3/mmc (No. 194), 28 atoms in the conventional cell
Cell: a = 7.431 Å, c = 18.548 Å
Cs ×4 at 0.3333 0.6667 0.4248; neighbours 12 Br at 3.69–3.98 Å
Cs ×2 at 0.0000 0.0000 0.2500; neighbours 12 Br at 3.72 Å
Cr ×4 at 0.6667 0.3333 0.1612; neighbours 6 Br at 2.44–2.58 Å
Br ×12 at 0.6518 0.8259 0.9100; neighbours 1 Cr at 2.44 Å, 4 Cs at 3.69–3.73 Å
Br ×6 at 0.5122 0.4878 0.2500; neighbours 2 Cr at 2.58 Å, 4 Cs at 3.72–3.98 Å
Volume 443.5 Å³ per formula unit, formation energy -2068 kJ/mol
Same arrangement of atoms: Rb3V2Br9, Cs3Ti2Cl9, Cs3Cr2I9, Rb3Sc2Br9

### SrSi
Space group Cmcm (No. 63), 8 atoms in the conventional cell
Cell: a = 4.787 Å, b = 11.223 Å, c = 4.032 Å
Sr ×4 at 0.0000 0.1392 0.2500; neighbours 7 Si at 3.24–3.32 Å, 10 Sr at 3.72–4.79 Å
Si ×4 at 0.0000 0.4349 0.2500; neighbours 2 Si at 2.49 Å, 7 Sr at 3.24–3.32 Å
Volume 54.2 Å³ per formula unit, formation energy -98 kJ/mol

### Sr4Ti5Si4O22
Space group C2/m (No. 12), 70 atoms in the conventional cell
Cell: a = 13.838 Å, b = 5.610 Å, c = 11.846 Å, β = 114.21 °
Sr ×4 at 0.0461 0.0000 0.2388; neighbours 10 O at 2.52–3.04 Å
Sr ×4 at 0.7352 0.5000 0.7674; neighbours 10 O at 2.45–2.98 Å
Ti ×4 at 0.0000 0.2430 0.5000; neighbours 6 O at 1.88–1.97 Å, 2 Ti at 2.73–2.88 Å
Ti ×2 at 0.0000 0.5000 0.0000; neighbours 6 O at 1.91–2.01 Å
Ti ×4 at 0.7721 0.5000 0.5009; neighbours 6 O at 1.84–2.47 Å, 2 Ti at 2.87 Å
Si ×4 at 0.9062 0.5000 0.2306; neighbours 4 O at 1.61–1.63 Å
Si ×4 at 0.8425 0.0000 0.9535; neighbours 4 O at 1.57–1.66 Å
O ×8 at 0.0632 0.7359 0.6818; neighbours 1 Si at 1.63 Å, 1 Ti at 1.97 Å, 2 Sr at 2.56–2.63 Å
O ×8 at 0.8945 0.7598 0.9184; neighbours 1 Si at 1.66 Å, 1 Ti at 2.01 Å, 2 Sr at 2.64–2.69 Å
O ×8 at 0.7919 0.2501 0.6184; neighbours 2 Ti at 1.92 Å, 2 Sr at 2.60–2.61 Å
O ×4 at 0.0934 0.0000 0.4997; neighbours 3 Ti at 1.88–2.47 Å, 2 Sr at 2.88–2.97 Å
O ×4 at 0.5952 0.0000 0.5006; neighbours 3 Ti at 1.84–1.95 Å
O ×4 at 0.8531 0.0000 0.0905; neighbours 1 Si at 1.57 Å, 2 Sr at 2.45–2.52 Å
O ×4 at 0.0294 0.5000 0.8560; neighbours 1 Si at 1.61 Å, 1 Ti at 1.91 Å, 2 Sr at 3.04 Å
O ×4 at 0.7214 0.0000 0.8441; neighbours 2 Si at 1.62–1.64 Å, 2 Sr at 2.98 Å
Volume 419.4 Å³ per formula unit, formation energy -11387 kJ/mol